## Crystal structures (computed, ±5 kJ/mol per atom)

### Nd4Al
Space group I4/m (No. 87), 10 atoms in the conventional cell
Cell: a = 8.900 Å, c = 3.798 Å
Nd ×8; neighbours 2 Al at 3.16 Å, 11 Nd at 3.53–4.33 Å
Al ×2; neighbours 8 Nd at 3.16 Å
Volume 150.4 Å³ per formula unit, formation energy -75 kJ/mol
Same arrangement of atoms: Y4Al, Ho4Al, Er4Al, Dy4Al

### PdS
Space group P4_2/m (No. 84), 16 atoms in the conventional cell
Cell: a = 6.406 Å, c = 6.586 Å
Pd ×4; neighbours 4 S at 2.33 Å
Pd ×2; neighbours 4 S at 2.33 Å
Pd ×2; neighbours 4 S at 2.31 Å
S ×8; neighbours 4 Pd at 2.31–2.34 Å
Volume 33.8 Å³ per formula unit, formation energy -85 kJ/mol

### CuH11C5NO6
Space group C2/c (No. 15), 96 atoms in the conventional cell
Cell: a = 13.656 Å, b = 8.633 Å, c = 8.644 Å, β = 124.32 °
Cu ×4; neighbours 6 O at 1.97–2.44 Å
H ×8; neighbours 1 N at 1.04 Å
H ×8; neighbours 1 C at 1.09 Å
H ×8; neighbours 1 C at 1.09 Å
H ×8; neighbours 1 C at 1.08 Å
H ×4; neighbours 1 C at 1.09 Å
H ×8; neighbours 1 C at 1.10 Å
C ×8; neighbours 1 H at 1.10 Å, 2 O at 1.25 Å
C ×4; neighbours 1 H at 1.09 Å, 2 O at 1.26 Å
C ×8; neighbours 3 H at 1.08 Å, 1 N at 1.48 Å
N ×4; neighbours 2 H at 1.04 Å, 2 C at 1.48 Å
O ×8; neighbours 1 C at 1.26 Å, 1 Cu at 1.97 Å
O ×8; neighbours 1 C at 1.27 Å, 1 Cu at 1.97 Å
O ×8; neighbours 1 C at 1.25 Å, 1 Cu at 2.44 Å
Volume 210.4 Å³ per formula unit, formation energy -1515 kJ/mol

### NiCr5S8
Space group P-1 (No. 2), 14 atoms in the conventional cell
Cell: a = 6.455 Å, b = 6.540 Å, c = 6.835 Å, α = 105.06 °, β = 105.50 °, γ = 116.30 °
Cr ×2; neighbours 6 S at 2.34–2.46 Å
Cr ×2; neighbours 6 S at 2.34–2.47 Å
Cr ×1; neighbours 6 S at 2.39–2.42 Å
Ni ×1; neighbours 6 S at 2.37–2.46 Å
S ×2; neighbours 3 Cr at 2.34–2.37 Å, 1 Ni at 2.37 Å
S ×2; neighbours 4 Cr at 2.35–2.39 Å
S ×2; neighbours 4 Cr at 2.41–2.46 Å, 1 Ni at 2.43 Å
S ×2; neighbours 4 Cr at 2.42–2.47 Å, 1 Ni at 2.46 Å
Volume 224.1 Å³ per formula unit, formation energy -1156 kJ/mol